Crystal structure (calculated, ±0.03 eV per atom)

Co3Ni6S8
Space group Imm2 (No. 44), 34 atoms in the conventional cell
Cell: a = 7.034 Å, b = 7.035 Å, c = 9.954 Å
Co ×2 at 0.5000 0.0000 0.0024; neighbours 6 S at 2.34–2.41 Å
Co ×4 at 0.2500 0.5000 0.1254; neighbours 4 S at 2.13–2.21 Å
Ni ×4 at 0.5000 0.2532 0.3737; neighbours 4 S at 2.15–2.25 Å
Ni ×4 at 0.2486 0.0000 0.3737; neighbours 4 S at 2.14–2.23 Å
Ni ×4 at 0.0000 0.2481 0.1253; neighbours 4 S at 2.14–2.23 Å
S ×8 at 0.2637 0.2402 0.0020; neighbours 2 Co at 2.20–2.37 Å, 3 Ni at 2.23–2.25 Å
S ×2 at 0.0000 0.5000 0.2607; neighbours 3 Co at 2.21–2.41 Å, 2 Ni at 2.23 Å
S ×2 at 0.5000 0.0000 0.2372; neighbours 4 Ni at 2.23 Å, 1 Co at 2.34 Å
S ×2 at 0.5000 0.5000 0.2457; neighbours 2 Co at 2.13 Å, 2 Ni at 2.15 Å
S ×2 at 0.0000 0.0000 0.2495; neighbours 4 Ni at 2.14 Å
Volume 246.3 Å³ per formula unit, formation energy -8.28 eV per formula unit